Polymorphs of InH4PO6 (computed, ±8 kJ/mol)

a) Pbca, 114.7 Å³ per formula unit, relative energy 0.0 kJ/mol
   In: 6 O at 2.10–2.21 Å
   P: 4 O at 1.53 Å
   H: 1 O at 0.97–0.99 Å
   O: 0 to 2 H at 0.97–0.99 Å, 1 In at 2.10–2.21 Å, 0 to 1 P at 1.53 Å

b) P2_1/c, 121.5 Å³ per formula unit, relative energy 0.8 kJ/mol
   In: 6 O at 2.09–2.15 Å
   P: 4 O at 1.53 Å
   H: 1 O at 0.98 Å
   O: 0 to 2 H at 0.98 Å, 1 In at 2.09–2.15 Å, 0 to 1 P at 1.53 Å


Polymorphs of InH9P2N2O8 (±7 meV/atom)

1) Cc, 193.3 Å³ per formula unit, energy above the lowest 2 meV/atom; a = 9.295 Å, b = 17.308 Å, c = 6.685 Å, β = 134.0 °
   In: 6 O at 2.10–2.18 Å
   P: 4 O at 1.51–1.58 Å
   H: 0 to 1 N at 1.01–1.04 Å, 0 to 1 O at 1.02 Å
   N: 4 H at 1.01–1.04 Å
   O: 1 P at 1.51–1.58 Å, 0 to 1 In at 2.10–2.18 Å, 0 to 1 H at 1.02 Å

2) Cc, 194.2 Å³ per formula unit, energy above the lowest 2 meV/atom; a = 9.048 Å, b = 17.570 Å, c = 6.648 Å, β = 132.7 °
   In: 6 O at 2.09–2.17 Å
   P: 4 O at 1.51–1.59 Å
   H: 0 to 1 N at 1.02–1.04 Å, 0 to 1 O at 1.04 Å
   N: 4 H at 1.02–1.04 Å
   O: 1 P at 1.51–1.59 Å, 0 to 1 In at 2.09–2.17 Å, 0 to 1 H at 1.04 Å

3) Cc, 192.9 Å³ per formula unit, energy above the lowest 0 meV/atom; a = 9.631 Å, b = 9.261 Å, c = 9.831 Å, β = 118.3 °
   In: 6 O at 2.10–2.15 Å
   P: 4 O at 1.51–1.59 Å
   H: 0 to 1 O at 1.01 Å, 0 to 1 N at 1.02–1.04 Å
   N: 4 H at 1.02–1.04 Å
   O: 1 P at 1.51–1.59 Å, 0 to 1 In at 2.10–2.15 Å, 0 to 1 H at 1.01 Å


Polymorphs of InHSeO4 (±5 kJ/mol)

a) P-1, 88.4 Å³ per formula unit, relative energy 0.0 kJ/mol; a = 5.632 Å, b = 7.958 Å, c = 8.078 Å, α = 88.0 °, β = 79.7 °, γ = 83.2 °
   In: 6 O at 2.07–2.21 Å
   H: 1 O at 0.97 Å
   Se: 3 O at 1.67–1.75 Å
   O: 0 to 1 Se at 1.67–1.75 Å, 1 to 2 In at 2.07–2.21 Å, 0 to 1 H at 0.97 Å
b) Pna2_1, 87.1 Å³ per formula unit, relative energy 103.0 kJ/mol; a = 11.748 Å, b = 4.726 Å, c = 6.275 Å
   In: 6 O at 2.03–2.44 Å
   H: 1 O at 1.02 Å
   Se: 3 O at 1.65–1.80 Å
   O: 0 to 1 Se at 1.65–1.80 Å, 1 to 2 In at 2.03–2.44 Å, 0 to 1 H at 1.02 Å